Crystal structures (computed, ±0.03 eV/atom)

### NaCl
Space group Fm-3m (No. 225), 8 atoms in the conventional cell
Cell: a = 5.579 Å
Na ×4 at 0.5000 0.0000 0.0000
Cl ×4 at 0.0000 0.0000 0.0000
Volume 43.4 Å³ per formula unit, formation energy -2.139 eV/atom
Same arrangement of atoms: InP, CdS, EuN, NpSe

### Na3Nd5Cl18
Space group P3 (No. 143), 26 atoms in the conventional cell
Cell: a = 7.484 Å, c = 12.573 Å
Na ×1 at 0.6667 0.3333 0.5000
Na ×1 at 0.3333 0.6667 0.2727
Na ×1 at 0.3333 0.6667 0.7300
Nd ×1 at 0.6667 0.3333 0.8311
Nd ×1 at 0.6667 0.3333 0.1685
Nd ×1 at 0.0000 0.0000 1.0000
Nd ×1 at 0.0000 0.0000 0.3403
Nd ×1 at 0.0000 0.0000 0.6593
Cl ×3 at 0.6398 0.5808 0.9999
Cl ×3 at 0.6409 0.5861 0.3259
Cl ×3 at 0.6405 0.5862 0.6740
Cl ×3 at 0.7219 0.9678 0.8359
Cl ×3 at 0.7216 0.9675 0.1640
Cl ×3 at 0.7218 0.9593 0.4998
Volume 609.8 Å³ per formula unit, formation energy -2.553 eV/atom

### Na3ClO
Space group Pm-3m (No. 221), 5 atoms in the conventional cell
Cell: a = 4.459 Å
Na ×3 at 0.5000 0.0000 0.0000
Cl ×1 at 0.5000 0.5000 0.5000
O ×1 at 0.0000 0.0000 0.0000
Volume 88.6 Å³ per formula unit, formation energy -1.705 eV/atom
Same arrangement of atoms: CsInF3, RbSeBr3, Rb3BrO, Na3BrO

### NaClO3
Space group P2_1/c (No. 14), 20 atoms in the conventional cell
Cell: a = 9.263 Å, b = 4.661 Å, c = 9.358 Å, β = 95.38 °
Na ×4 at 0.5016 0.2495 0.3752
Cl ×4 at 0.6997 0.2535 0.6431
O ×4 at 0.9553 0.8280 0.8511
O ×4 at 0.1289 0.2958 0.0795
O ×4 at 0.5150 0.2498 0.1264
Volume 100.6 Å³ per formula unit, formation energy -0.665 eV/atom

### NaClO4
Space group I-42m (No. 121), 12 atoms in the conventional cell
Cell: a = 4.932 Å, c = 6.330 Å
Na ×2 at 0.5000 0.5000 0.5000
Cl ×2 at 0.5000 0.5000 0.0000
O ×8 at 0.1675 0.1675 0.6328
Volume 77.0 Å³ per formula unit, formation energy -0.691 eV/atom

### NaClO2
Space group Pmn2_1 (No. 31), 8 atoms in the conventional cell
Cell: a = 5.586 Å, b = 3.468 Å, c = 5.936 Å
Na ×2 at 0.0000 0.3011 0.9407
Cl ×2 at 0.0000 0.1221 0.4514
O ×4 at 0.2275 0.2225 0.3075
Volume 57.5 Å³ per formula unit, formation energy -0.768 eV/atom

### NaClO2
Space group C2/c (No. 15), 16 atoms in the conventional cell
Cell: a = 6.504 Å, b = 6.395 Å, c = 6.377 Å, β = 117.96 °
Na ×4 at 0.5000 0.1306 0.7500
Cl ×4 at 0.5000 0.3481 0.2500
O ×8 at 0.3612 0.2041 0.3388
Volume 58.6 Å³ per formula unit, formation energy -0.787 eV/atom

### NaClO5
Space group P-1 (No. 2), 14 atoms in the conventional cell
Cell: a = 4.248 Å, b = 5.248 Å, c = 8.954 Å, α = 75.96 °, β = 87.58 °, γ = 82.82 °
Na ×2 at 0.7321 0.7634 0.4414
Cl ×2 at 0.8029 0.2521 0.9136
O ×2 at 0.2292 0.7113 0.5589
O ×2 at 0.7986 0.2724 0.7466
O ×2 at 0.1221 0.2315 0.9781
O ×2 at 0.3998 0.8404 0.7596
O ×2 at 0.7832 0.3118 0.2836
Volume 96.1 Å³ per formula unit, formation energy -0.260 eV/atom